Mixtures of solids and their lowest-energy products at 0 K (computed, from a machine-learned potential)

3 GeS2 + 4 La ⟶ 3 Ge + 2 La2S3   -483 ± 10 kcal/mol
3 NiBr2 + 2 Ti ⟶ 3 Ni + 2 TiBr3   -111 ± 5 kcal/mol
PdSe + ZnSe: no products of lower energy found
HfO2 + 6 Ti ⟶ Hf + 2 Ti3O   -12 ± 4 kcal/mol
Sc2Se3 + PbSe: no products of lower energy found
BaBr2 + GaBr3: no products of lower energy found


SrCl2 + Gd: no products of lower energy found

YN + Er -> Y + ErN
Formation energies (kcal/mol): YN -89; Er 0; Y 0; ErN -90.
ΔE = 1×(0) + 1×(-90) − 1×(-89) − 1×(0) = -1 ± 6 kcal/mol

EuS + Th: no products of lower energy found

Li2Te + CuTe: no products of lower energy found

PuF4 + MnF2: no products of lower energy found

Rb2Te + U: no products of lower energy found